# Crystal structures (computed, ±0.07 eV per atom)

### IrN9O12
Space group P1 (No. 1), 22 atoms in the conventional cell
Cell: a = 7.299 Å, b = 7.414 Å, c = 7.894 Å, α = 64.51 °, β = 66.20 °, γ = 87.44 °
Ir ×1; neighbours 5 O at 1.72–2.02 Å
N ×1; neighbours 1 N at 1.28 Å, 1 O at 1.38 Å
N ×1; neighbours 1 N at 1.12 Å
N ×1; neighbours 1 O at 1.12 Å
N ×1; neighbours 2 O at 1.19 Å
N ×1; neighbours 1 O at 1.12 Å
N ×1; neighbours 2 O at 1.20–1.34 Å
N ×1; neighbours 2 N at 1.12–1.28 Å
N ×1; neighbours 1 N at 1.10 Å
N ×1; neighbours 1 N at 1.10 Å
O ×1; neighbours 1 Ir at 1.73 Å
O ×1; neighbours 1 Ir at 1.86 Å
O ×1; neighbours 1 N at 1.12 Å
O ×1; neighbours 1 O at 1.25 Å
O ×1; neighbours 1 O at 1.25 Å
O ×1; neighbours 1 N at 1.19 Å
O ×1; neighbours 1 N at 1.20 Å
O ×1; neighbours 1 N at 1.34 Å, 1 Ir at 2.02 Å
O ×1; neighbours 1 N at 1.20 Å
O ×1; neighbours 1 N at 1.38 Å, 1 Ir at 1.94 Å
O ×1; neighbours 1 N at 1.12 Å
O ×1; neighbours 1 Ir at 1.72 Å
Volume 348.5 Å³ per formula unit, formation energy 4.20 eV per formula unit

---

### KLaHfTiO6
Space group F-43m (No. 216), 40 atoms in the conventional cell
Cell: a = 7.975 Å
K ×4; neighbours 12 O at 2.82 Å
La ×4; neighbours 12 O at 2.82 Å
Hf ×4; neighbours 6 O at 2.05 Å
Ti ×4; neighbours 6 O at 1.94 Å
O ×24; neighbours 1 Ti at 1.94 Å, 1 Hf at 2.05 Å, 2 La at 2.82 Å, 2 K at 2.82 Å
Volume 126.8 Å³ per formula unit, formation energy -33.97 eV per formula unit
Same arrangement of atoms: KCaCeSbO6, SrCaCeGeO6, SrMgInWO6, CaEuInSbO6

---

### RbTh2F9
Space group Pnma (No. 62), 48 atoms in the conventional cell
Cell: a = 8.847 Å, b = 11.783 Å, c = 7.135 Å
Rb ×4; neighbours 11 F at 2.71–3.63 Å
Th ×8; neighbours 9 F at 2.33–2.41 Å
F ×8; neighbours 2 Th at 2.33–2.36 Å, 1 Rb at 2.75 Å
F ×8; neighbours 2 Th at 2.34–2.37 Å, 1 Rb at 2.71 Å
F ×8; neighbours 2 Th at 2.37–2.41 Å, 2 Rb at 2.82–3.16 Å
F ×8; neighbours 2 Th at 2.36–2.40 Å, 1 Rb at 3.24 Å
F ×4; neighbours 2 Th at 2.35 Å, 1 Rb at 3.63 Å
Volume 186.0 Å³ per formula unit, formation energy -50.75 eV per formula unit

---

### UHfZr2C4
Space group R3m (No. 160), 24 atoms in the conventional cell
Cell: a = 3.347 Å, c = 32.969 Å
Hf ×3; neighbours 6 C at 2.31–2.39 Å, 3 Zr at 3.26 Å, 6 Hf at 3.35 Å, 3 U at 3.44 Å
Zr ×3; neighbours 6 C at 2.33–2.41 Å, 9 Zr at 3.28–3.35 Å, 3 U at 3.46 Å
Zr ×3; neighbours 6 C at 2.36 Å, 3 Hf at 3.26 Å, 9 Zr at 3.28–3.35 Å
U ×3; neighbours 6 C at 2.41 Å, 6 U at 3.35 Å, 3 Hf at 3.44 Å, 3 Zr at 3.46 Å
C ×3; neighbours 6 Zr at 2.33–2.36 Å
C ×3; neighbours 3 Hf at 2.31 Å, 3 Zr at 2.37 Å
C ×3; neighbours 3 Hf at 2.39 Å, 3 U at 2.41 Å
C ×3; neighbours 3 Zr at 2.41 Å, 3 U at 2.41 Å
Volume 106.6 Å³ per formula unit, formation energy -7.20 eV per formula unit
Same arrangement of atoms: Zr2NbMoC4, UHfNb2C4, HfNb2VC4, UHfTa2C4